Crystal structure (calculated, from a machine-learned potential, ±0.7 kcal/mol per atom)

### Na7Fe7P6O24F3
Space group P6_3 (No. 173), 94 atoms in the conventional cell
Cell: a = 13.489 Å, c = 6.684 Å
Na ×6 at 0.2503 0.1909 0.7582; neighbours 9 O at 2.28–3.01 Å
Na ×2 at 0.6667 0.3333 0.4642; neighbours 3 F at 2.29 Å, 3 O at 2.46 Å
Na ×6 at 0.1086 0.5001 0.7562; neighbours 2 F at 2.20–2.63 Å, 4 O at 2.21–2.59 Å
Fe ×6 at 0.2910 0.4239 0.5072; neighbours 5 O at 1.99–2.28 Å, 1 F at 2.15 Å
Fe ×6 at 0.2921 0.4173 0.0143; neighbours 5 O at 2.00–2.27 Å, 1 F at 2.12 Å
Fe ×2 at 0.0000 0.0000 0.5074; neighbours 6 O at 2.26 Å
P ×6 at 0.0651 0.2446 0.7585; neighbours 4 O at 1.53–1.55 Å
P ×6 at 0.6235 0.1152 0.7586; neighbours 4 O at 1.52–1.55 Å
O ×6 at 0.5621 0.1221 0.9445; neighbours 1 P at 1.52 Å, 1 Fe at 1.99 Å, 1 Na at 2.21 Å
O ×6 at 0.1404 0.2813 0.9456; neighbours 1 P at 1.53 Å, 1 Fe at 2.00 Å, 2 Na at 2.30–2.66 Å
O ×6 at 0.3108 0.0142 0.7590; neighbours 1 P at 1.55 Å, 2 Fe at 2.20–2.28 Å, 2 Na at 2.39–2.88 Å
O ×6 at 0.4561 0.2489 0.7602; neighbours 1 P at 1.54 Å, 2 Fe at 2.16–2.21 Å, 1 Na at 2.48 Å
O ×6 at 0.9983 0.1117 0.7573; neighbours 1 P at 1.55 Å, 2 Fe at 2.26 Å, 2 Na at 2.28–3.01 Å
O ×6 at 0.1411 0.2834 0.5724; neighbours 1 P at 1.53 Å, 1 Fe at 2.01 Å, 2 Na at 2.31–2.67 Å
O ×6 at 0.3821 0.3870 0.7544; neighbours 1 P at 1.55 Å, 2 Fe at 2.26 Å, 2 Na at 2.34–2.59 Å
O ×6 at 0.1319 0.5645 0.0716; neighbours 1 P at 1.54 Å, 1 Fe at 2.02 Å, 2 Na at 2.24–2.46 Å
F ×6 at 0.2755 0.5077 0.7690; neighbours 2 Fe at 2.12–2.15 Å, 3 Na at 2.20–2.63 Å
Volume 526.7 Å³ per formula unit, formation energy -2562 kcal/mol